## Relaxed crystal structures (computed, from a machine-learned potential, ±0.05 eV/atom)

MnF3
Space group P-1 (No. 2), 16 atoms in the conventional cell
Cell: a = 5.079 Å, b = 5.311 Å, c = 7.461 Å, α = 89.30 °, β = 87.79 °, γ = 88.64 °
Mn ×1 at 0.0000 0.0000 0.0000; neighbours 6 F at 1.82–2.08 Å
Mn ×1 at 0.0000 0.0000 0.5000; neighbours 6 F at 1.81–2.06 Å
Mn ×1 at 0.5000 0.5000 0.0000; neighbours 6 F at 1.81–2.06 Å
Mn ×1 at 0.5000 0.5000 0.5000; neighbours 6 F at 1.82–2.08 Å
F ×2 at 0.1085 0.9774 0.2664; neighbours 2 Mn at 1.81–2.08 Å
F ×2 at 0.3188 0.2159 0.5520; neighbours 2 Mn at 1.82–2.06 Å
F ×2 at 0.2911 0.1833 0.9462; neighbours 2 Mn at 1.82–2.06 Å
F ×2 at 0.8047 0.2988 0.0497; neighbours 2 Mn at 1.88–1.91 Å
F ×2 at 0.8060 0.3019 0.4450; neighbours 2 Mn at 1.89–1.91 Å
F ×2 at 0.6068 0.5214 0.7658; neighbours 2 Mn at 1.81–2.08 Å
Volume 50.3 Å³ per formula unit, formation energy -2.708 eV/atom

---

NaBeSi3O8
Space group C2/c (No. 15), 104 atoms in the conventional cell
Cell: a = 12.451 Å, b = 7.321 Å, c = 14.074 Å, β = 104.17 °
Na ×8 at 0.9708 0.3329 0.5633; neighbours 6 O at 2.31–2.65 Å
Be ×8 at 0.8333 0.3193 0.0038; neighbours 4 O at 1.57–1.67 Å
Si ×8 at 0.2949 0.5246 0.8566; neighbours 4 O at 1.60–1.63 Å
Si ×8 at 0.2426 0.6021 0.6335; neighbours 4 O at 1.59–1.63 Å
Si ×8 at 0.9705 0.0872 0.1403; neighbours 4 O at 1.58–1.64 Å
O ×8 at 0.4273 0.5483 0.8681; neighbours 2 Si at 1.63 Å, 1 Na at 2.51 Å
O ×8 at 0.2685 0.6799 0.3864; neighbours 2 Si at 1.61 Å
O ×8 at 0.2572 0.6662 0.9284; neighbours 1 Si at 1.60 Å, 2 Be at 1.65–1.67 Å
O ×8 at 0.7694 0.4408 0.2564; neighbours 2 Si at 1.62 Å
O ×8 at 0.8496 0.5029 0.4455; neighbours 1 Be at 1.58 Å, 1 Si at 1.59 Å, 2 Na at 2.31–2.57 Å
O ×8 at 0.3690 0.5585 0.6270; neighbours 2 Si at 1.63 Å, 1 Na at 2.65 Å
O ×4 at 0.0000 0.1716 0.2500; neighbours 2 Si at 1.62 Å
O ×8 at 0.9494 0.2448 0.0615; neighbours 1 Be at 1.57 Å, 1 Si at 1.58 Å, 1 Na at 2.31 Å
O ×4 at 0.0000 0.4135 0.7500; neighbours 2 Na at 2.63 Å
Volume 155.5 Å³ per formula unit, formation energy -2.874 eV/atom

---

LiCo2P3O12
Space group P2_1 (No. 4), 72 atoms in the conventional cell
Cell: a = 8.226 Å, b = 8.572 Å, c = 11.403 Å, β = 90.25 °
Li ×2 at 0.5978 0.7789 0.9762; neighbours 4 O at 1.89–2.04 Å
Li ×2 at 0.5583 0.7188 0.5765; neighbours 4 O at 1.91–1.95 Å
Co ×2 at 0.0013 0.4754 0.1313; neighbours 6 O at 1.78–1.92 Å
Co ×2 at 0.0017 0.0171 0.3643; neighbours 6 O at 1.87–2.12 Å
Co ×2 at 0.5035 0.0425 0.6358; neighbours 6 O at 1.80–2.06 Å
Co ×2 at 0.5006 0.4690 0.8635; neighbours 6 O at 1.78–2.09 Å
P ×2 at 0.2131 0.2466 0.7653; neighbours 4 O at 1.51–1.55 Å
P ×2 at 0.1426 0.3899 0.3950; neighbours 4 O at 1.50–1.62 Å
P ×2 at 0.1319 0.1235 0.0995; neighbours 4 O at 1.50–1.59 Å
P ×2 at 0.7103 0.2573 0.2498; neighbours 4 O at 1.49–1.58 Å
P ×2 at 0.6659 0.1142 0.9049; neighbours 4 O at 1.51–1.57 Å
P ×2 at 0.6451 0.3871 0.6025; neighbours 4 O at 1.51–1.56 Å
O ×2 at 0.1650 0.8743 0.7857; neighbours 1 P at 1.49 Å, 1 Co at 1.88 Å
O ×2 at 0.2193 0.6424 0.6538; neighbours 1 P at 1.58 Å, 1 Co at 2.12 Å
O ×2 at 0.1769 0.8775 0.3624; neighbours 1 P at 1.52 Å, 1 Co at 1.87 Å
O ×2 at 0.1586 0.5838 0.0533; neighbours 1 P at 1.54 Å, 1 Co at 1.83 Å
O ×2 at 0.1622 0.3604 0.6695; neighbours 1 P at 1.52 Å, 1 Co at 1.94 Å
O ×2 at 0.1008 0.2174 0.3965; neighbours 1 P at 1.52 Å, 1 Co at 1.93 Å
O ×2 at 0.0532 0.1614 0.7977; neighbours 1 P at 1.55 Å, 1 Co at 1.84 Å
O ×2 at 0.1436 0.4300 0.2562; neighbours 1 P at 1.62 Å, 1 Co at 1.88 Å
O ×2 at 0.0281 0.0531 0.1931; neighbours 1 P at 1.50 Å, 1 Co at 1.99 Å
O ×2 at 0.0774 0.2867 0.0602; neighbours 1 P at 1.54 Å, 1 Co at 1.92 Å
O ×2 at 0.1342 0.0114 0.9880; neighbours 1 P at 1.59 Å, 1 Co at 1.78 Å
O ×2 at 0.0285 0.4927 0.4626; neighbours 1 P at 1.50 Å, 1 Co at 2.00 Å
O ×2 at 0.6651 0.6306 0.2898; neighbours 1 P at 1.55 Å, 1 Co at 1.80 Å
O ×2 at 0.7012 0.8205 0.1309; neighbours 1 P at 1.51 Å, 1 Li at 1.99 Å, 1 Co at 2.09 Å
O ×2 at 0.6846 0.6282 0.8734; neighbours 1 P at 1.54 Å, 1 Li at 1.89 Å, 1 Co at 2.04 Å
O ×2 at 0.6803 0.9123 0.5705; neighbours 1 P at 1.52 Å, 1 Li at 1.94 Å, 1 Co at 1.98 Å
O ×2 at 0.6634 0.1373 0.1580; neighbours 1 P at 1.52 Å, 1 Co at 1.99 Å
O ×2 at 0.6139 0.2793 0.9317; neighbours 1 P at 1.51 Å, 1 Co at 2.03 Å, 1 Li at 2.04 Å
O ×2 at 0.5608 0.3311 0.3028; neighbours 1 P at 1.51 Å, 1 Li at 1.95 Å, 1 Co at 2.01 Å
O ×2 at 0.6654 0.0920 0.7685; neighbours 1 P at 1.57 Å, 1 Co at 2.06 Å
O ×2 at 0.5444 0.4294 0.7134; neighbours 1 P at 1.56 Å, 1 Co at 1.78 Å
O ×2 at 0.5838 0.2326 0.5556; neighbours 1 P at 1.51 Å, 1 Li at 1.91 Å, 1 Co at 1.98 Å
O ×2 at 0.6165 0.5185 0.5158; neighbours 1 P at 1.52 Å, 1 Li at 1.91 Å, 1 Co at 2.00 Å
O ×2 at 0.5500 0.9981 0.9633; neighbours 1 P at 1.53 Å, 1 Li at 1.93 Å, 1 Co at 2.04 Å
Volume 201.0 Å³ per formula unit, formation energy -1.820 eV/atom

---

La2Ir7
Space group R-3m (No. 166), 54 atoms in the conventional cell
Cell: a = 5.352 Å, c = 39.240 Å
La ×6 at 0.0000 0.0000 0.0511; neighbours 18 Ir at 3.09–3.51 Å, 2 La at 3.81–4.01 Å
La ×6 at 0.0000 0.0000 0.1481; neighbours 12 Ir at 3.09–3.37 Å, 4 La at 3.42–3.81 Å
Ir ×3 at 0.3333 0.6667 0.1667; neighbours 6 Ir at 2.74 Å, 6 La at 3.17 Å
Ir ×6 at 0.0000 0.0000 0.2780; neighbours 9 Ir at 2.61–3.09 Å, 3 La at 3.09 Å
Ir ×6 at 0.3333 0.6667 0.0549; neighbours 9 Ir at 2.62–3.09 Å, 3 La at 3.09 Å
Ir ×9 at 0.1667 0.8333 0.3333; neighbours 8 Ir at 2.65–2.68 Å, 4 La at 3.34 Å
Ir ×18 at 0.4993 0.9986 0.1089; neighbours 7 Ir at 2.61–2.74 Å, 5 La at 3.09–3.51 Å
Volume 162.2 Å³ per formula unit, formation energy -0.382 eV/atom

---

Cu2SiSe3
Space group Cc (No. 9), 24 atoms in the conventional cell
Cell: a = 6.644 Å, b = 11.748 Å, c = 6.619 Å, β = 107.92 °
Cu ×4 at 0.5110 0.7440 0.5033; neighbours 4 Se at 2.38–2.43 Å
Cu ×4 at 0.0027 0.5887 0.5006; neighbours 4 Se at 2.39–2.48 Å
Si ×4 at 0.0312 0.9157 0.5250; neighbours 4 Se at 2.23–2.38 Å
Se ×4 at 0.8842 0.5842 0.1193; neighbours 1 Si at 2.23 Å, 3 Cu at 2.40 Å
Se ×4 at 0.8905 0.7609 0.6248; neighbours 1 Si at 2.24 Å, 3 Cu at 2.38–2.41 Å
Se ×4 at 0.8927 0.9238 0.1485; neighbours 2 Si at 2.35–2.38 Å, 2 Cu at 2.43–2.48 Å
Volume 122.9 Å³ per formula unit, formation energy -0.433 eV/atom

---

Ni2Ge
Space group Pnma (No. 62), 12 atoms in the conventional cell
Cell: a = 5.090 Å, b = 3.806 Å, c = 7.217 Å
Ni ×4 at 0.6736 0.2500 0.9395; neighbours 5 Ge at 2.35–2.76 Å, 8 Ni at 2.61–2.76 Å
Ni ×4 at 0.0440 0.2500 0.2091; neighbours 5 Ge at 2.41–2.61 Å, 8 Ni at 2.61–2.76 Å
Ge ×4 at 0.7113 0.2500 0.6129; neighbours 10 Ni at 2.35–2.76 Å
Volume 35.0 Å³ per formula unit, formation energy -0.357 eV/atom

---

Pr6Fe13Bi
Space group I4/mcm (No. 140), 80 atoms in the conventional cell
Cell: a = 8.066 Å, c = 23.330 Å
Pr ×8 at 0.0000 0.0000 0.1054; neighbours 12 Fe at 3.03–3.25 Å, 1 Bi at 3.37 Å, 5 Pr at 3.56–4.92 Å
Pr ×16 at 0.1611 0.6611 0.3142; neighbours 4 Fe at 2.96–3.33 Å, 2 Bi at 3.38 Å, 10 Pr at 3.56–4.28 Å
Fe ×4 at 0.5000 0.0000 0.0000; neighbours 12 Fe at 2.41–2.56 Å
Fe ×16 at 0.7088 0.5669 0.5000; neighbours 11 Fe at 2.41–3.54 Å, 2 Pr at 3.03 Å
Fe ×16 at 0.1778 0.6778 0.4411; neighbours 9 Fe at 2.45–2.75 Å, 3 Pr at 2.96–3.16 Å
Fe ×16 at 0.3852 0.8852 0.4058; neighbours 7 Fe at 2.50–2.65 Å, 5 Pr at 3.11–3.33 Å
Bi ×4 at 0.5000 0.5000 0.2500; neighbours 10 Pr at 3.37 Å
Volume 379.5 Å³ per formula unit, formation energy -0.122 eV/atom

---

Li2Co2CrO6
Space group Cmce (No. 64), 44 atoms in the conventional cell
Cell: a = 8.448 Å, b = 4.853 Å, c = 9.784 Å
Li ×8 at 0.7500 0.9098 0.7500; neighbours 4 O at 1.96–2.00 Å
Cr ×4 at 0.0000 0.0000 0.5000; neighbours 6 O at 1.88–1.94 Å
Co ×8 at 0.6654 0.0000 0.5000; neighbours 6 O at 1.89–1.92 Å
O ×8 at 0.0000 0.1697 0.9002; neighbours 1 Cr at 1.88 Å, 2 Co at 1.89 Å
O ×16 at 0.6706 0.6663 0.6050; neighbours 2 Co at 1.90 Å, 1 Cr at 1.94 Å, 2 Li at 1.96–2.00 Å
Volume 100.3 Å³ per formula unit, formation energy -1.769 eV/atom


## Relaxed crystal structure (±1.2 kcal/mol per atom)

Sm3Ni8Al
Space group P6_3/mmc (No. 194), 24 atoms in the conventional cell
Cell: a = 5.075 Å, c = 16.096 Å
Sm ×4 at 0.6667 0.3333 0.4589; neighbours 12 Ni at 2.90–3.09 Å, 4 Sm at 3.21–3.36 Å
Sm ×2 at 0.6667 0.3333 0.2500; neighbours 3 Al at 2.93 Å, 15 Ni at 2.93–3.21 Å, 2 Sm at 3.36 Å
Al ×2 at 0.6667 0.3333 0.7500; neighbours 9 Ni at 2.46–2.93 Å, 3 Sm at 2.93 Å
Ni ×12 at 0.8352 0.6704 0.8723; neighbours 6 Ni at 2.44–2.57 Å, 1 Al at 2.46 Å, 5 Sm at 2.90–3.21 Å
Ni ×2 at 0.0000 0.0000 0.7500; neighbours 6 Ni at 2.44 Å, 3 Sm at 2.93 Å, 3 Al at 2.93 Å
Ni ×2 at 0.0000 0.0000 0.0000; neighbours 6 Ni at 2.51 Å, 6 Sm at 3.00 Å
Volume 179.5 Å³ per formula unit, formation energy -118 kcal/mol